Crystal structures (calculated, machine-learned potential, ±0.05 eV/atom)

### HOF
Space group P2_12_12_1 (No. 19), 12 atoms in the conventional cell
Cell: a = 4.027 Å, b = 4.915 Å, c = 5.801 Å
H ×4; neighbours 1 O at 0.98 Å
O ×4; neighbours 1 H at 0.98 Å, 1 F at 1.43 Å
F ×4; neighbours 1 O at 1.43 Å
Volume 28.7 Å³ per formula unit, formation energy -0.485 eV/atom

---

### Li3Fe3P4O16
Space group P2_1/c (No. 14), 52 atoms in the conventional cell
Cell: a = 8.131 Å, b = 4.888 Å, c = 15.166 Å, β = 112.17 °
Li ×4; neighbours 5 O at 2.00–2.12 Å
Li ×2; neighbours 4 O at 1.94–2.05 Å
Fe ×4; neighbours 5 O at 1.86–2.08 Å
Fe ×2; neighbours 6 O at 1.88–2.13 Å
P ×4; neighbours 4 O at 1.51–1.56 Å
P ×4; neighbours 4 O at 1.52–1.56 Å
O ×4; neighbours 1 P at 1.53 Å, 1 Fe at 1.86 Å
O ×4; neighbours 1 P at 1.52 Å, 1 Fe at 2.00 Å, 1 Li at 2.01 Å
O ×4; neighbours 1 P at 1.53 Å, 1 Li at 2.12 Å, 1 Fe at 2.13 Å
O ×4; neighbours 1 P at 1.54 Å, 1 Fe at 2.01 Å, 1 Li at 2.03 Å
O ×4; neighbours 1 P at 1.51 Å, 1 Fe at 1.88 Å
O ×4; neighbours 1 P at 1.56 Å, 1 Fe at 1.92 Å, 1 Li at 2.00 Å
O ×4; neighbours 1 P at 1.52 Å, 1 Li at 1.94 Å, 1 Fe at 2.08 Å
O ×4; neighbours 1 P at 1.56 Å, 1 Fe at 1.95 Å, 2 Li at 2.05–2.07 Å
Volume 279.1 Å³ per formula unit, formation energy -2.354 eV/atom